# Crystal structures (calculated, from a machine-learned potential, ±0.05 eV per atom)

### Sr9La5Cl33
Space group P-1 (No. 2), 94 atoms in the conventional cell
Cell: a = 11.135 Å, b = 11.190 Å, c = 21.274 Å, α = 99.97 °, β = 99.84 °, γ = 109.06 °
Sr ×2 at 0.9256 0.2500 0.9298; neighbours 10 Cl at 3.04–3.33 Å
Sr ×2 at 0.3197 0.0886 0.9662; neighbours 10 Cl at 3.02–3.64 Å
Sr ×2 at 0.4679 0.0353 0.1909; neighbours 9 Cl at 2.89–3.58 Å
Sr ×2 at 0.8686 0.2730 0.3378; neighbours 10 Cl at 2.99–3.37 Å
Sr ×2 at 0.2409 0.1358 0.3794; neighbours 7 Cl at 2.88–3.01 Å
Sr ×2 at 0.6742 0.3979 0.5372; neighbours 10 Cl at 3.03–3.26 Å
Sr ×2 at 0.0620 0.2436 0.5586; neighbours 10 Cl at 2.98–3.74 Å
Sr ×2 at 0.7608 0.3532 0.1202; neighbours 7 Cl at 2.85–3.03 Å
Sr ×2 at 0.1300 0.2191 0.1587; neighbours 10 Cl at 2.96–3.75 Å
La ×2 at 0.3801 0.0446 0.5865; neighbours 9 Cl at 2.81–3.03 Å
La ×2 at 0.1733 0.1375 0.7625; neighbours 9 Cl at 2.83–3.08 Å
La ×2 at 0.8601 0.3537 0.7325; neighbours 8 Cl at 2.81–2.95 Å
La ×2 at 0.6314 0.4585 0.9285; neighbours 8 Cl at 2.82–2.96 Å
La ×2 at 0.4628 0.5366 0.6843; neighbours 8 Cl at 2.83–2.90 Å
Cl ×2 at 0.7691 0.1392 0.7872; neighbours 1 La at 2.81 Å, 2 Sr at 2.89–3.04 Å
Cl ×2 at 0.9381 0.1426 0.6704; neighbours 2 La at 2.95–3.01 Å, 2 Sr at 2.98–3.14 Å
Cl ×2 at 0.6275 0.2025 0.9180; neighbours 1 La at 2.82 Å, 3 Sr at 2.96–3.64 Å
Cl ×2 at 0.7317 0.0467 0.1932; neighbours 1 La at 2.83 Å, 3 Sr at 2.89–3.37 Å
Cl ×2 at 0.1448 0.9924 0.6329; neighbours 2 La at 2.85–2.88 Å, 2 Sr at 3.10–3.74 Å
Cl ×2 at 0.0594 0.0720 0.8743; neighbours 1 La at 2.97 Å, 3 Sr at 3.05–3.14 Å
Cl ×2 at 0.6572 0.1932 0.6214; neighbours 2 La at 2.82–2.88 Å, 1 Sr at 3.12 Å
Cl ×2 at 0.4377 0.1885 0.7294; neighbours 2 La at 3.03 Å, 1 Sr at 3.58 Å
Cl ×2 at 0.8066 0.2244 0.4780; neighbours 1 La at 2.96 Å, 3 Sr at 2.98–3.27 Å
Cl ×2 at 0.5890 0.1217 0.3325; neighbours 1 La at 2.81 Å, 2 Sr at 2.93–2.99 Å
Cl ×2 at 0.4710 0.1150 0.4675; neighbours 2 Sr at 3.01–3.14 Å, 2 La at 3.02 Å
Cl ×2 at 0.1522 0.0430 0.4877; neighbours 3 Sr at 2.88–3.17 Å, 1 La at 3.00 Å
Cl ×2 at 0.3607 0.2898 0.8822; neighbours 2 La at 2.85–2.87 Å, 1 Sr at 3.08 Å
Cl ×2 at 0.8849 0.1815 0.0597; neighbours 4 Sr at 2.96–3.06 Å
Cl ×2 at 0.8337 0.4609 0.8600; neighbours 2 La at 2.87 Å, 2 Sr at 3.33–3.57 Å
Cl ×2 at 0.5512 0.1068 0.0711; neighbours 4 Sr at 2.85–3.05 Å
Cl ×2 at 0.9531 0.4355 0.6242; neighbours 1 La at 2.86 Å, 3 Sr at 3.04–3.19 Å
Cl ×2 at 0.2417 0.0406 0.0929; neighbours 4 Sr at 2.96–3.08 Å
Cl ×2 at 0.3989 0.3073 0.5815; neighbours 2 La at 2.86–2.90 Å, 2 Sr at 3.26–3.51 Å
Cl ×2 at 0.9746 0.3710 0.2235; neighbours 3 Sr at 2.88–3.12 Å, 1 La at 2.91 Å
Cl ×2 at 0.3440 0.2021 0.2637; neighbours 1 La at 2.89 Å, 3 Sr at 2.99–3.05 Å
Cl ×2 at 0.6600 0.3232 0.2368; neighbours 1 La at 2.90 Å, 3 Sr at 2.92–3.14 Å
Cl ×2 at 0.0357 0.1280 0.2743; neighbours 3 Sr at 2.88–3.16 Å, 1 La at 2.98 Å
Cl ×2 at 0.2322 0.3486 0.6976; neighbours 2 La at 2.83–2.89 Å, 1 Sr at 3.02 Å
Cl ×2 at 0.7121 0.5077 0.6888; neighbours 2 La at 2.89–2.90 Å, 2 Sr at 3.15–3.75 Å
Cl ×2 at 0.0880 0.3569 0.8234; neighbours 2 La at 2.90–3.08 Å, 2 Sr at 3.03–3.28 Å
Cl ×2 at 0.7551 0.4618 0.4109; neighbours 1 La at 2.89 Å, 3 Sr at 3.10–3.14 Å
Cl ×2 at 0.5821 0.5658 0.8204; neighbours 2 La at 2.83–2.89 Å, 1 Sr at 3.22 Å
Cl ×2 at 0.4464 0.3897 0.4280; neighbours 3 Sr at 2.88–3.13 Å, 1 La at 2.89 Å
Cl ×2 at 0.8085 0.7237 0.9739; neighbours 1 La at 2.86 Å, 3 Sr at 3.12–3.19 Å
Cl ×2 at 0.4680 0.6124 0.9601; neighbours 2 La at 2.91–2.96 Å, 2 Sr at 2.99–3.32 Å
Cl ×2 at 0.1216 0.3223 0.4364; neighbours 4 Sr at 3.00–3.10 Å
Cl ×2 at 0.1396 0.5301 0.9792; neighbours 3 Sr at 2.87–3.21 Å, 1 La at 2.89 Å
Volume 1196.4 Å³ per formula unit, formation energy -133.15 eV per formula unit

---

### CuC8N2Cl4
Space group P1 (No. 1), 60 atoms in the conventional cell
Cell: a = 8.602 Å, b = 9.757 Å, c = 12.215 Å, α = 89.59 °, β = 89.25 °, γ = 87.85 °
Cu ×1 at 0.7495 0.2255 0.3794; neighbours 2 C at 1.98–2.00 Å, 2 Cl at 2.21–2.23 Å
Cu ×1 at 0.7499 0.7409 0.1178; neighbours 2 C at 1.99 Å, 2 Cl at 2.22 Å
Cu ×1 at 0.2528 0.7696 0.6181; neighbours 2 C at 1.99–2.01 Å, 2 Cl at 2.21 Å
Cu ×1 at 0.2467 0.2667 0.8860; neighbours 2 C at 1.98–2.00 Å, 2 Cl at 2.21 Å
C ×1 at 0.6581 0.2849 0.1289; neighbours 3 C at 1.49 Å, 1 Cl at 1.67 Å
C ×1 at 0.8431 0.7777 0.3701; neighbours 3 C at 1.49 Å, 1 Cl at 1.67 Å
C ×1 at 0.3387 0.7168 0.8710; neighbours 3 C at 1.49 Å, 1 Cl at 1.67 Å
C ×1 at 0.1597 0.2191 0.6323; neighbours 3 C at 1.49 Å, 1 Cl at 1.67 Å
C ×1 at 0.7650 0.1818 0.0753; neighbours 1 N at 1.48 Å, 1 C at 1.49 Å
C ×1 at 0.7363 0.6793 0.4218; neighbours 1 N at 1.48 Å, 1 C at 1.49 Å
C ×1 at 0.2305 0.8209 0.9221; neighbours 1 N at 1.48 Å, 1 C at 1.49 Å
C ×1 at 0.2794 0.3088 0.5841; neighbours 1 N at 1.48 Å, 1 C at 1.49 Å
C ×1 at 0.5707 0.1561 0.1452; neighbours 1 N at 1.45 Å, 2 C at 1.50–1.74 Å
C ×1 at 0.9294 0.6440 0.3492; neighbours 1 N at 1.45 Å, 2 C at 1.50–1.74 Å
C ×1 at 0.2671 0.7957 0.7789; neighbours 1 N at 1.48 Å, 2 C at 1.49–1.74 Å, 1 Cu at 1.99 Å
C ×1 at 0.2333 0.2899 0.7251; neighbours 1 N at 1.48 Å, 2 C at 1.49–1.74 Å, 1 Cu at 1.98 Å
C ×1 at 0.4257 0.8456 0.8538; neighbours 1 N at 1.45 Å, 2 C at 1.50–1.74 Å
C ×1 at 0.0823 0.3577 0.6456; neighbours 1 N at 1.45 Å, 2 C at 1.49–1.74 Å
C ×1 at 0.7317 0.2032 0.2189; neighbours 1 N at 1.48 Å, 2 C at 1.49–1.74 Å, 1 Cu at 1.98 Å
C ×1 at 0.7679 0.7073 0.2782; neighbours 1 N at 1.48 Å, 2 C at 1.49–1.74 Å, 1 Cu at 1.99 Å
C ×1 at 0.7676 0.6248 0.8729; neighbours 2 C at 1.44–1.60 Å, 1 N at 1.60 Å
C ×1 at 0.6997 0.0923 0.6151; neighbours 2 C at 1.43–1.58 Å, 1 N at 1.65 Å
C ×1 at 0.2281 0.3872 0.1328; neighbours 2 C at 1.44–1.59 Å, 1 N at 1.61 Å
C ×1 at 0.2748 0.8908 0.3710; neighbours 2 C at 1.44–1.58 Å, 1 N at 1.60 Å
C ×1 at 0.7826 0.7498 0.9551; neighbours 2 C at 1.48–1.60 Å, 1 N at 1.55 Å, 1 Cu at 2.00 Å
C ×1 at 0.7198 0.2247 0.5422; neighbours 3 C at 1.48–1.74 Å, 1 N at 1.56 Å, 1 Cu at 2.00 Å
C ×1 at 0.2142 0.2656 0.0485; neighbours 2 C at 1.48–1.59 Å, 1 N at 1.55 Å, 1 Cu at 2.00 Å
C ×1 at 0.2858 0.7667 0.4550; neighbours 2 C at 1.48–1.58 Å, 1 N at 1.55 Å, 1 Cu at 2.01 Å
C ×1 at 0.7456 0.7513 0.8134; neighbours 2 C at 1.42 Å
C ×1 at 0.6501 0.3245 0.6212; neighbours 2 C at 1.43–1.48 Å, 1 N at 1.50 Å, 1 Cl at 1.66 Å
C ×1 at 0.1627 0.1631 0.1298; neighbours 2 C at 1.42–1.48 Å, 1 N at 1.53 Å, 1 Cl at 1.66 Å
C ×1 at 0.3342 0.6610 0.3741; neighbours 2 C at 1.42–1.48 Å, 1 N at 1.53 Å, 1 Cl at 1.66 Å
C ×1 at 0.2452 0.2592 0.1914; neighbours 2 C at 1.42–1.44 Å
C ×1 at 0.2553 0.7655 0.3119; neighbours 2 C at 1.42–1.44 Å, 1 N at 1.72 Å
C ×1 at 0.8298 0.8502 0.8708; neighbours 2 C at 1.42–1.48 Å, 1 N at 1.53 Å, 1 Cl at 1.66 Å
C ×1 at 0.5858 0.1952 0.6473; neighbours 3 C at 1.43–1.74 Å, 1 N at 1.73 Å
N ×1 at 0.7153 0.0767 0.1547; neighbours 3 C at 1.45–1.48 Å
N ×1 at 0.7832 0.5759 0.3386; neighbours 3 C at 1.45–1.48 Å
N ×1 at 0.2806 0.9239 0.8411; neighbours 3 C at 1.45–1.48 Å
N ×1 at 0.2308 0.4190 0.6611; neighbours 3 C at 1.45–1.48 Å
N ×1 at 0.9208 0.7127 0.8770; neighbours 3 C at 1.53–1.60 Å
N ×1 at 0.7794 0.2305 0.6624; neighbours 4 C at 1.50–1.73 Å
N ×1 at 0.0733 0.3010 0.1250; neighbours 3 C at 1.53–1.61 Å
N ×1 at 0.4272 0.7914 0.3779; neighbours 4 C at 1.53–1.72 Å
Cl ×1 at 0.8985 0.9377 0.3891; neighbours 1 C at 1.67 Å
Cl ×1 at 0.6058 0.4497 0.1120; neighbours 1 C at 1.67 Å
Cl ×1 at 0.0989 0.0609 0.6134; neighbours 1 C at 1.67 Å
Cl ×1 at 0.3924 0.5527 0.8906; neighbours 1 C at 1.67 Å
Cl ×1 at 0.0001 0.2671 0.3850; neighbours 1 Cu at 2.21 Å
Cl ×1 at 0.4942 0.7795 0.1143; neighbours 1 Cu at 2.22 Å
Cl ×1 at 0.5040 0.8087 0.6291; neighbours 1 Cu at 2.21 Å
Cl ×1 at 0.9963 0.3237 0.8732; neighbours 1 Cu at 2.21 Å
Cl ×1 at 0.0024 0.7279 0.6145; neighbours 1 Cu at 2.21 Å
Cl ×1 at 0.5009 0.2170 0.8885; neighbours 1 Cu at 2.22 Å
Cl ×1 at 0.4966 0.1837 0.3705; neighbours 1 Cu at 2.23 Å
Cl ×1 at 0.0041 0.6947 0.1283; neighbours 1 Cu at 2.22 Å
Cl ×1 at 0.6158 0.4925 0.6324; neighbours 1 C at 1.66 Å
Cl ×1 at 0.8875 0.0106 0.8627; neighbours 1 C at 1.66 Å
Cl ×1 at 0.3897 0.4961 0.3718; neighbours 1 C at 1.66 Å
Cl ×1 at 0.1033 0.0031 0.1323; neighbours 1 C at 1.66 Å
Volume 256.1 Å³ per formula unit, formation energy 18.91 eV per formula unit

---

### Ru2Si3
Space group P2_1/c (No. 14), 40 atoms in the conventional cell
Cell: a = 5.689 Å, b = 10.813 Å, c = 8.807 Å, β = 90.07 °
Si ×4 at 0.0016 0.4662 0.8717; neighbours 5 Ru at 2.32–2.63 Å, 2 Si at 2.38–2.50 Å
Si ×4 at 0.4900 0.0449 0.6233; neighbours 5 Ru at 2.38–2.64 Å, 1 Si at 2.38 Å
Si ×4 at 0.4613 0.3687 0.5083; neighbours 6 Ru at 2.38–2.70 Å, 1 Si at 2.50 Å
Si ×4 at 0.0222 0.3759 0.4982; neighbours 6 Ru at 2.32–3.04 Å, 2 Si at 2.50–2.62 Å
Si ×4 at 0.2010 0.7298 0.8131; neighbours 5 Ru at 2.40–2.81 Å, 1 Si at 2.62 Å
Si ×4 at 0.2920 0.1903 0.2811; neighbours 4 Ru at 2.38–2.61 Å, 1 Si at 2.50 Å
Ru ×4 at 0.7514 0.4874 0.6647; neighbours 7 Si at 2.32–2.81 Å, 5 Ru at 2.84–3.24 Å
Ru ×4 at 0.7404 0.4700 0.3390; neighbours 8 Si at 2.36–2.61 Å, 4 Ru at 2.84–3.21 Å
Ru ×4 at 0.1600 0.1803 0.5602; neighbours 8 Si at 2.32–2.70 Å, 3 Ru at 3.03–3.24 Å
Ru ×4 at 0.3515 0.6849 0.0766; neighbours 8 Si at 2.38–3.04 Å, 4 Ru at 3.00–3.21 Å
Volume 67.7 Å³ per formula unit, formation energy -1.91 eV per formula unit